## Crystal structures (computed, machine-learned potential, ±0.03 eV/atom)

LiCoP2O7
Space group P1 (No. 1), 44 atoms in the conventional cell
Cell: a = 6.710 Å, b = 8.653 Å, c = 10.637 Å, α = 105.11 °, β = 95.59 °, γ = 96.31 °
Li ×1 at 0.3185 0.5969 0.0266; neighbours 5 O at 1.84–2.19 Å
Li ×1 at 0.2173 0.1846 0.2026; neighbours 3 O at 1.79–1.96 Å
Li ×1 at 0.0141 0.2621 0.4998; neighbours 6 O at 1.91–2.44 Å
Li ×1 at 0.9590 0.6641 0.5478; neighbours 4 O at 1.97–2.42 Å
Co ×1 at 0.7333 0.6917 0.2843; neighbours 5 O at 1.64–2.13 Å
Co ×1 at 0.7092 0.1848 0.2161; neighbours 4 O at 1.96–2.06 Å
Co ×1 at 0.2888 0.2362 0.7448; neighbours 5 O at 1.91–2.19 Å
Co ×1 at 0.2618 0.7376 0.7584; neighbours 4 O at 1.91–2.05 Å
P ×1 at 0.4198 0.9396 0.0207; neighbours 4 O at 1.48–1.64 Å
P ×1 at 0.4391 0.6738 0.4775; neighbours 4 O at 1.48–1.60 Å
P ×1 at 0.6608 0.1595 0.9140; neighbours 4 O at 1.49–1.58 Å
P ×1 at 0.8605 0.0705 0.6965; neighbours 3 O at 1.64–1.66 Å
P ×1 at 0.9216 0.4481 0.7570; neighbours 3 O at 1.56–1.77 Å
P ×1 at 0.0914 0.4946 0.2591; neighbours 3 O at 1.54–1.72 Å
P ×1 at 0.0847 0.9061 0.3615; neighbours 3 O at 1.57–1.81 Å
P ×1 at 0.5502 0.3497 0.4545; neighbours 4 O at 1.46–1.61 Å
O ×1 at 0.4741 0.2691 0.3113; neighbours 1 P at 1.51 Å, 1 Li at 1.93 Å, 1 Co at 2.06 Å
O ×1 at 0.0647 0.5285 0.6772; neighbours 1 P at 1.56 Å, 1 Co at 2.05 Å, 1 Li at 2.15 Å
O ×1 at 0.5896 0.5419 0.4761; neighbours 2 P at 1.60 Å
O ×1 at 0.5289 0.7687 0.3920; neighbours 1 P at 1.50 Å, 1 Co at 1.94 Å
O ×1 at 0.2572 0.0394 0.0570; neighbours 1 P at 1.48 Å, 1 Li at 1.79 Å
O ×1 at 0.0857 0.0072 0.6951; neighbours 1 O at 1.47 Å, 1 P at 1.66 Å, 1 Co at 2.19 Å
O ×1 at 0.2860 0.1993 0.5535; neighbours 1 O at 1.47 Å, 1 Co at 1.97 Å, 1 Li at 2.03 Å
O ×1 at 0.2549 0.4093 0.8912; neighbours 1 O at 1.49 Å, 1 Li at 1.84 Å, 1 Co at 1.91 Å
O ×1 at 0.9186 0.0304 0.3481; neighbours 1 O at 1.48 Å, 1 P at 1.65 Å, 1 Li at 2.21 Å
O ×1 at 0.9830 0.1685 0.2966; neighbours 1 O at 1.48 Å, 2 Li at 1.96–2.08 Å, 1 Co at 1.99 Å
O ×1 at 0.3766 0.3592 0.5457; neighbours 1 O at 1.47 Å, 1 P at 1.58 Å, 1 Li at 2.44 Å
O ×1 at 0.9684 0.2476 0.6912; neighbours 2 P at 1.64–1.77 Å, 1 Li at 2.12 Å, 1 Co at 2.19 Å
O ×1 at 0.0508 0.4624 0.8982; neighbours 1 O at 1.49 Å, 1 P at 1.63 Å, 1 Li at 2.16 Å
O ×1 at 0.1306 0.6413 0.1857; neighbours 1 O at 1.48 Å, 1 P at 1.67 Å, 1 Li at 2.19 Å
O ×1 at 0.4258 0.7582 0.6162; neighbours 1 P at 1.48 Å, 1 Co at 1.99 Å
O ×1 at 0.8738 0.4979 0.2920; neighbours 1 P at 1.54 Å, 1 Co at 2.03 Å
O ×1 at 0.2209 0.5835 0.4131; neighbours 2 P at 1.58–1.72 Å, 1 Li at 2.42 Å
O ×1 at 0.7163 0.2529 0.0544; neighbours 1 P at 1.49 Å, 1 Co at 1.96 Å
O ×1 at 0.9401 0.8088 0.4300; neighbours 1 P at 1.57 Å, 1 Co at 1.95 Å, 1 Li at 1.99 Å
O ×1 at 0.5899 0.9569 0.1299; neighbours 1 P at 1.51 Å, 1 Co at 1.98 Å
O ×1 at 0.5732 0.6013 0.1519; neighbours 1 Co at 1.64 Å, 1 Li at 2.05 Å
O ×1 at 0.0420 0.8424 0.7089; neighbours 1 O at 1.47 Å, 1 Co at 1.91 Å, 1 Li at 1.97 Å
O ×1 at 0.8574 0.1034 0.8564; neighbours 2 P at 1.58–1.65 Å
O ×1 at 0.5653 0.2399 0.8201; neighbours 1 P at 1.49 Å, 1 Co at 1.94 Å
O ×1 at 0.7397 0.3003 0.5006; neighbours 1 P at 1.46 Å, 1 Li at 1.91 Å
O ×1 at 0.9924 0.7657 0.2030; neighbours 1 O at 1.48 Å, 1 P at 1.81 Å, 1 Co at 2.13 Å
O ×1 at 0.5190 0.9961 0.9017; neighbours 2 P at 1.58–1.64 Å
O ×1 at 0.3453 0.7630 0.9448; neighbours 1 P at 1.53 Å, 1 Li at 1.87 Å, 1 Co at 1.96 Å
Volume 146.9 Å³ per formula unit, formation energy -1.604 eV/atom

Li2CoP2O7
Space group P2_1 (No. 4), 24 atoms in the conventional cell
Cell: a = 4.936 Å, b = 8.195 Å, c = 7.071 Å, β = 109.58 °
Li ×2 at 0.6717 0.1462 0.1492; neighbours 4 O at 1.90–2.07 Å
Li ×2 at 0.1436 0.3179 0.4113; neighbours 4 O at 1.90–2.20 Å
Co ×2 at 0.6988 0.5050 0.2204; neighbours 6 O at 2.03–2.20 Å
P ×2 at 0.8937 0.8162 0.0195; neighbours 4 O at 1.51–1.60 Å
P ×2 at 0.7116 0.2067 0.5844; neighbours 4 O at 1.51–1.60 Å
O ×2 at 0.5810 0.6832 0.3938; neighbours 1 P at 1.52 Å, 1 Li at 1.93 Å, 1 Co at 2.11 Å
O ×2 at 0.6897 0.2939 0.3903; neighbours 1 P at 1.52 Å, 2 Li at 2.07–2.20 Å, 1 Co at 2.12 Å
O ×2 at 0.7059 0.9664 0.9874; neighbours 1 P at 1.51 Å, 1 Li at 1.91 Å, 1 Co at 2.07 Å
O ×2 at 0.7243 0.6607 0.0044; neighbours 1 P at 1.51 Å, 1 Li at 1.90 Å, 1 Co at 2.03 Å
O ×2 at 0.9260 0.3116 0.1172; neighbours 1 P at 1.52 Å, 2 Li at 1.91–2.00 Å, 1 Co at 2.20 Å
O ×2 at 0.1213 0.5497 0.3985; neighbours 1 P at 1.51 Å, 1 Li at 1.90 Å, 1 Co at 2.08 Å
O ×2 at 0.1082 0.8318 0.2461; neighbours 2 P at 1.60 Å
Volume 134.8 Å³ per formula unit, formation energy -2.426 eV/atom

LiCoPO4
Space group Pna2_1 (No. 33), 56 atoms in the conventional cell
Cell: a = 8.107 Å, b = 18.454 Å, c = 4.984 Å
Li ×4 at 0.9354 0.0491 0.4428; neighbours 3 O at 1.90–1.96 Å
Li ×4 at 0.3391 0.2400 0.2525; neighbours 3 O at 1.79–1.93 Å
Co ×4 at 0.9999 0.5614 0.2511; neighbours 4 O at 1.86–2.00 Å
Co ×4 at 0.8254 0.8363 0.2422; neighbours 4 O at 1.91–2.06 Å
P ×4 at 0.6988 0.6756 0.2439; neighbours 4 O at 1.50–1.56 Å
P ×4 at 0.7662 0.4266 0.2354; neighbours 4 O at 1.51–1.56 Å
O ×4 at 0.8151 0.1819 0.0426; neighbours 1 P at 1.50 Å, 1 Li at 1.79 Å
O ×4 at 0.2047 0.5816 0.0421; neighbours 1 P at 1.55 Å, 2 Co at 2.00–2.06 Å
O ×4 at 0.4207 0.0342 0.1156; neighbours 1 P at 1.56 Å, 2 Co at 1.99 Å
O ×4 at 0.7615 0.3508 0.1087; neighbours 1 P at 1.53 Å, 1 Li at 1.93 Å, 1 Co at 1.98 Å
O ×4 at 0.5419 0.6396 0.1220; neighbours 1 P at 1.56 Å, 1 Li at 1.90 Å, 1 Co at 1.91 Å
O ×4 at 0.2123 0.7482 0.1122; neighbours 1 P at 1.56 Å, 1 Li at 1.85 Å, 1 Co at 1.92 Å
O ×4 at 0.8456 0.6306 0.1483; neighbours 1 P at 1.53 Å, 1 Co at 1.86 Å
O ×4 at 0.1117 0.0305 0.1826; neighbours 1 P at 1.51 Å, 2 Li at 1.93–1.96 Å
Volume 93.2 Å³ per formula unit, formation energy -2.229 eV/atom